# Crystal structures (calculated, ±0.05 eV per atom)

Hf2Zr8Ti4Ta8Nb5B54
Space group P1 (No. 1), 81 atoms in the conventional cell
Cell: a = 9.311 Å, b = 9.312 Å, c = 10.102 Å, α = 90.00 °, β = 89.98 °, γ = 60.00 °
Hf: neighbours 12 B at 2.45–2.51 Å, 1 Nb at 3.09 Å, 1 Ti at 3.09–3.33 Å, 1 to 4 Ta at 3.10–3.12 Å, 2 to 5 Zr at 3.12–3.39 Å
Zr: neighbours 12 B at 2.44–2.52 Å, 1 to 4 Ta at 3.08–3.40 Å, 0 to 3 Nb at 3.08–3.39 Å, 1 to 3 Zr at 3.09–3.37 Å, 0 to 2 Ti at 3.08–3.37 Å, 0 to 1 Hf at 3.12–3.39 Å
Ta: neighbours 12 B at 2.41–2.49 Å, 1 to 3 Nb at 3.07–3.36 Å, 1 to 3 Ta at 3.07–3.40 Å, 0 to 1 Hf at 3.10–3.12 Å, 2 to 3 Zr at 3.08–3.40 Å, 0 to 2 Ti at 3.08–3.37 Å
Ti: neighbours 12 B at 2.40–2.48 Å, 1 to 3 Nb at 3.08–3.40 Å, 1 to 3 Ta at 3.08–3.37 Å, 1 Ti at 3.08–3.12 Å, 2 to 3 Zr at 3.08–3.37 Å, 0 to 1 Hf at 3.09–3.33 Å
Nb: neighbours 12 B at 2.42–2.50 Å, 2 to 4 Ta at 3.07–3.36 Å, 1 to 3 Zr at 3.08–3.39 Å, 0 to 2 Nb at 3.10–3.32 Å, 1 to 2 Ti at 3.08–3.40 Å, 0 to 1 Hf at 3.09 Å
B: neighbours 3 B at 1.75–1.83 Å, 0 to 3 Ta at 2.41–2.49 Å, 0 to 2 Ti at 2.40–2.48 Å, 0 to 3 Nb at 2.42–2.50 Å, 0 to 4 Zr at 2.44–2.52 Å, 0 to 1 Hf at 2.45–2.51 Å
Volume 758.6 Å³ per formula unit, formation energy −73.57 eV per formula unit

---

Hf6Zr8Ti2Ta3Nb8B54
Space group P1 (No. 1), 81 atoms in the conventional cell
Cell: a = 9.344 Å, b = 9.345 Å, c = 10.202 Å, α = 90.00 °, β = 90.00 °, γ = 119.98 °
Hf: neighbours 12 B at 2.45–2.50 Å, 1 Ti at 3.10–3.40 Å, 0 to 2 Ta at 3.10–3.42 Å, 2 to 3 Nb at 3.08–3.43 Å, 1 to 3 Zr at 3.10–3.41 Å, 0 to 3 Hf at 3.11–3.39 Å
Zr: neighbours 12 B at 2.45–2.52 Å, 2 to 4 Nb at 3.10–3.42 Å, 0 to 4 Hf at 3.10–3.41 Å, 1 to 4 Zr at 3.13–3.42 Å, 0 to 2 Ta at 3.10–3.42 Å, 0 to 1 Ti at 3.10–3.41 Å
Ta: neighbours 12 B at 2.45–2.51 Å, 1 to 3 Nb at 3.09–3.43 Å, 3 Zr at 3.10–3.42 Å, 1 to 3 Hf at 3.10–3.42 Å, 0 to 1 Ti at 3.09–3.12 Å
Ti: neighbours 12 B at 2.44–2.47 Å, 1 Ta at 3.09–3.12 Å, 1 Zr at 3.10–3.41 Å, 2 to 4 Nb at 3.10–3.40 Å, 2 to 4 Hf at 3.10–3.40 Å
Nb: neighbours 12 B at 2.44–2.51 Å, 1 to 3 Nb at 3.10–3.40 Å, 1 to 4 Zr at 3.10–3.42 Å, 0 to 2 Ti at 3.10–3.40 Å, 1 to 4 Hf at 3.08–3.43 Å, 0 to 1 Ta at 3.09–3.43 Å
B: neighbours 3 B at 1.76–1.83 Å, 0 to 2 Ti at 2.44–2.47 Å, 0 to 4 Zr at 2.45–2.52 Å, 0 to 2 Ta at 2.45–2.51 Å, 0 to 3 Hf at 2.45–2.50 Å, 0 to 4 Nb at 2.44–2.51 Å
Volume 771.6 Å³ per formula unit, formation energy −76.56 eV per formula unit

---

# Crystal structures (±0.05 eV/atom)

Hf7Zr6Ti3Ta4Nb7B54
Space group P1 (No. 1), 81 atoms in the conventional cell
Cell: a = 9.327 Å, b = 9.327 Å, c = 10.168 Å, α = 89.99 °, β = 90.00 °, γ = 60.00 °
Hf: neighbours 12 B at 2.45–2.49 Å, 0 to 3 Hf at 3.10–3.41 Å, 0 to 2 Ti at 3.08–3.38 Å, 1 to 2 Ta at 3.10–3.42 Å, 1 to 4 Zr at 3.10–3.41 Å, 0 to 5 Nb at 3.09–3.40 Å
Zr: neighbours 12 B at 2.45–2.50 Å, 1 to 4 Nb at 3.09–3.39 Å, 0 to 3 Ti at 3.10–3.39 Å, 2 to 3 Hf at 3.10–3.41 Å, 1 to 2 Ta at 3.08–3.40 Å, 0 to 2 Zr at 3.13–3.40 Å
Ta: neighbours 12 B at 2.44–2.50 Å, 2 to 3 Zr at 3.08–3.40 Å, 0 to 2 Ti at 3.10–3.45 Å, 0 to 1 Ta at 3.10 Å, 2 to 4 Hf at 3.10–3.42 Å, 1 to 3 Nb at 3.09–3.42 Å
Ti: neighbours 12 B at 2.43–2.49 Å, 2 to 3 Zr at 3.10–3.39 Å, 2 to 3 Hf at 3.08–3.38 Å, 2 Nb at 3.10–3.43 Å, 0 to 1 Ta at 3.10–3.45 Å
Nb: neighbours 12 B at 2.44–2.49 Å, 0 to 4 Nb at 3.08–3.13 Å, 0 to 4 Hf at 3.09–3.40 Å, 0 to 2 Ta at 3.09–3.42 Å, 0 to 4 Zr at 3.09–3.39 Å, 0 to 2 Ti at 3.10–3.43 Å
B: neighbours 3 B at 1.76–1.84 Å, 0 to 2 Ta at 2.44–2.50 Å, 0 to 2 Ti at 2.43–2.49 Å, 0 to 3 Hf at 2.45–2.49 Å, 0 to 3 Zr at 2.45–2.50 Å, 0 to 3 Nb at 2.44–2.49 Å
Volume 766.1 Å³ per formula unit, formation energy -0.941 eV/atom

Hf2Ni21B6
Space group Fm-3m (No. 225), 116 atoms in the conventional cell
Cell: a = 10.524 Å
Hf ×8; neighbours 16 Ni at 2.48–2.89 Å
Ni ×4; neighbours 12 Ni at 2.52 Å
Ni ×32; neighbours 3 B at 2.10 Å, 9 Ni at 2.40–2.64 Å, 1 Hf at 2.48 Å
Ni ×48; neighbours 2 B at 2.07 Å, 10 Ni at 2.39–2.64 Å, 2 Hf at 2.89 Å
B ×24; neighbours 8 Ni at 2.07–2.10 Å
Volume 291.4 Å³ per formula unit, formation energy -0.385 eV/atom
Same arrangement of atoms: Ta2Ni21B6, Ni21Sn2P6, Co21B6Ge2, Ti2Co21B6

Ni5HfB2O10
Space group Pnma (No. 62), 72 atoms in the conventional cell
Cell: a = 9.267 Å, b = 6.082 Å, c = 12.279 Å
Hf ×4; neighbours 6 O at 2.01–2.14 Å
Ni ×8; neighbours 6 O at 1.95–2.17 Å
Ni ×4; neighbours 6 O at 2.04–2.11 Å
Ni ×4; neighbours 6 O at 2.02–2.13 Å
Ni ×4; neighbours 6 O at 2.00–2.15 Å
B ×4; neighbours 3 O at 1.37–1.40 Å
B ×4; neighbours 3 O at 1.37–1.40 Å
O ×8; neighbours 4 Ni at 2.02–2.13 Å, 1 Hf at 2.09 Å
O ×4; neighbours 1 B at 1.40 Å, 1 Hf at 2.12 Å, 2 Ni at 2.16 Å
O ×4; neighbours 1 B at 1.40 Å, 1 Hf at 2.14 Å, 2 Ni at 2.15 Å
O ×4; neighbours 1 B at 1.37 Å, 3 Ni at 2.06–2.12 Å
O ×8; neighbours 3 Ni at 1.95–2.02 Å, 1 Hf at 2.01 Å
O ×4; neighbours 1 B at 1.38 Å, 3 Ni at 2.08–2.17 Å
O ×4; neighbours 1 B at 1.38 Å, 3 Ni at 2.08–2.11 Å
O ×4; neighbours 1 B at 1.37 Å, 3 Ni at 2.07–2.10 Å
Volume 173.0 Å³ per formula unit, formation energy -2.110 eV/atom

Hf9Re4B
Space group P6_3/mmc (No. 194), 28 atoms in the conventional cell
Cell: a = 8.424 Å, c = 8.480 Å
Hf ×12; neighbours 1 B at 2.54 Å, 4 Re at 2.91–3.03 Å, 9 Hf at 3.08–3.34 Å
Hf ×6; neighbours 2 Re at 2.83 Å, 1 B at 3.03 Å, 10 Hf at 3.13–3.20 Å
Re ×6; neighbours 4 Re at 2.66–2.78 Å, 8 Hf at 2.83–3.03 Å
Re ×2; neighbours 6 Re at 2.66 Å, 6 Hf at 2.97 Å
B ×2; neighbours 9 Hf at 2.54–3.03 Å
Volume 260.5 Å³ per formula unit, formation energy -0.355 eV/atom
Same arrangement of atoms: Hf9Re4As, Hf9Mo4Ge, Hf9Re4Co, Hf9W4P